# Crystal structures (computed, ±3 kJ/mol per atom)

LiMg6AlO8
Space group P4/mmm (No. 123), 16 atoms in the conventional cell
Cell: a = 4.105 Å, c = 8.347 Å
Li ×1 at 0.0000 0.0000 0.0000; neighbours 6 O at 2.05–2.15 Å
Mg ×1 at 0.5000 0.5000 0.5000; neighbours 6 O at 2.05–2.27 Å
Mg ×1 at 0.0000 0.0000 0.5000; neighbours 6 O at 2.03–2.05 Å
Mg ×4 at 0.5000 0.0000 0.2435; neighbours 6 O at 2.03–2.14 Å
Al ×1 at 0.5000 0.5000 0.0000; neighbours 6 O at 1.90–2.05 Å
O ×2 at 0.5000 0.5000 0.2281; neighbours 1 Al at 1.90 Å, 5 Mg at 2.06–2.27 Å
O ×2 at 0.0000 0.0000 0.2571; neighbours 5 Mg at 2.03–2.06 Å, 1 Li at 2.15 Å
O ×2 at 0.5000 0.0000 0.0000; neighbours 2 Mg at 2.03 Å, 2 Al at 2.05 Å, 2 Li at 2.05 Å
O ×2 at 0.5000 0.0000 0.5000; neighbours 6 Mg at 2.05–2.14 Å
Volume 140.7 Å³ per formula unit, formation energy -4726 kJ/mol
Same arrangement of atoms: CaMg6HfO8, CaMg6TiO8, CaMg6YO8, LiMg6YO8

LiMgAl3Se6O24
Space group P1 (No. 1), 70 atoms in the conventional cell
Cell: a = 8.344 Å, b = 8.904 Å, c = 12.193 Å, α = 84.94 °, β = 89.91 °, γ = 89.72 °
Li: neighbours 4 to 5 O at 1.90–2.45 Å
Mg: neighbours 6 O at 1.96–2.11 Å
Al: neighbours 6 O at 1.82–1.94 Å
Se: neighbours 4 O at 1.60–1.67 Å
O: neighbours 1 Se at 1.60–1.67 Å, 0 to 1 Al at 1.82–1.94 Å, 0 to 1 Mg at 1.96–2.11 Å, 0 to 1 Li at 1.90–2.45 Å
Volume 451.2 Å³ per formula unit, formation energy -5357 kJ/mol

Li3MnAl2O6
Space group P2_1/c (No. 14), 48 atoms in the conventional cell
Cell: a = 9.629 Å, b = 5.510 Å, c = 10.948 Å, β = 124.59 °
Li ×4 at 0.0741 0.2362 0.4610; neighbours 4 O at 1.84–2.04 Å
Li ×4 at 0.2528 0.0024 0.7297; neighbours 5 O at 1.91–2.41 Å
Li ×4 at 0.4253 0.7520 0.6351; neighbours 4 O at 1.84–2.00 Å
Mn ×4 at 0.2491 0.5032 0.7344; neighbours 5 O at 1.89–2.38 Å
Al ×4 at 0.8745 0.2342 0.1027; neighbours 4 O at 1.74–1.80 Å
Al ×4 at 0.6255 0.7398 0.9769; neighbours 4 O at 1.74–1.79 Å
O ×4 at 0.9299 0.7205 0.3719; neighbours 1 Al at 1.74 Å, 2 Li at 1.87–2.11 Å, 1 Mn at 1.89 Å
O ×4 at 0.8872 0.2421 0.2686; neighbours 1 Al at 1.75 Å, 2 Li at 1.84–1.91 Å, 1 Mn at 1.91 Å
O ×4 at 0.7550 0.4910 0.9945; neighbours 2 Al at 1.78 Å, 3 Li at 1.96–2.41 Å
O ×4 at 0.6125 0.7470 0.1300; neighbours 1 Al at 1.75 Å, 2 Li at 1.84–1.92 Å, 1 Mn at 1.91 Å
O ×4 at 0.2548 0.4915 0.5199; neighbours 2 Al at 1.79 Å, 2 Li at 2.00–2.04 Å, 1 Mn at 2.38 Å
O ×4 at 0.4302 0.7241 0.8069; neighbours 1 Al at 1.74 Å, 2 Li at 1.86–2.08 Å, 1 Mn at 1.89 Å
Volume 119.5 Å³ per formula unit, formation energy -3147 kJ/mol

LiMnAlO4
Space group Pnma (No. 62), 28 atoms in the conventional cell
Cell: a = 9.207 Å, b = 2.815 Å, c = 9.867 Å
Li ×4 at 0.0816 0.7500 0.6263; neighbours 4 O at 1.91–2.15 Å
Mn ×4 at 0.2750 0.7500 0.8499; neighbours 6 O at 1.85–1.95 Å, 2 Mn at 2.82 Å
Al ×4 at 0.0013 0.7500 0.1268; neighbours 6 O at 1.83–1.93 Å
O ×4 at 0.1053 0.7500 0.9638; neighbours 3 Al at 1.87–1.93 Å, 1 Mn at 1.92 Å
O ×4 at 0.1326 0.7500 0.4391; neighbours 2 Mn at 1.87 Å, 1 Li at 1.91 Å
O ×4 at 0.0818 0.2500 0.2180; neighbours 2 Al at 1.83 Å, 1 Mn at 1.85 Å, 1 Li at 2.15 Å
O ×4 at 0.1674 0.2500 0.7575; neighbours 1 Al at 1.93 Å, 2 Mn at 1.95 Å, 2 Li at 2.07 Å
Volume 63.9 Å³ per formula unit, formation energy -1729 kJ/mol

Li3MnAlO4
Space group I4_1/a (No. 88), 144 atoms in the conventional cell, origin choice 2
Cell: a = 10.735 Å, c = 13.109 Å
Li ×16 at 0.6641 0.2362 0.8138; neighbours 4 O at 1.94–2.06 Å
Li ×16 at 0.9969 0.8938 0.6783; neighbours 4 O at 1.90–2.15 Å
Li ×16 at 0.0055 0.8979 0.9439; neighbours 4 O at 1.88–2.21 Å
Mn ×16 at 0.7383 0.0156 0.5659; neighbours 4 O at 2.03–2.12 Å
Al ×16 at 0.9784 0.0719 0.8078; neighbours 4 O at 1.75–1.78 Å
O ×16 at 0.8378 0.1564 0.8049; neighbours 1 Al at 1.76 Å, 3 Li at 1.90–2.06 Å, 1 Mn at 2.12 Å
O ×16 at 0.9178 0.9174 0.8137; neighbours 1 Al at 1.78 Å, 3 Li at 1.88–1.98 Å, 1 Mn at 2.11 Å
O ×16 at 0.9367 0.9062 0.0788; neighbours 1 Al at 1.76 Å, 3 Li at 1.92–2.21 Å, 1 Mn at 2.06 Å
O ×16 at 0.0688 0.0792 0.6969; neighbours 1 Al at 1.75 Å, 3 Li at 1.96–2.15 Å, 1 Mn at 2.03 Å
Volume 94.4 Å³ per formula unit, formation energy -2143 kJ/mol
Same arrangement of atoms: Li3CoAlO4, Li3AlFeO4

Li3MnAl2O6
Space group P-1 (No. 2), 24 atoms in the conventional cell
Cell: a = 5.204 Å, b = 5.810 Å, c = 7.697 Å, α = 89.85 °, β = 79.83 °, γ = 89.42 °
Li ×2 at 0.1618 0.1659 0.9180; neighbours 5 O at 1.99–2.08 Å
Li ×2 at 0.9960 0.3404 0.2438; neighbours 5 O at 1.96–2.12 Å
Li ×2 at 0.3285 0.3459 0.5983; neighbours 5 O at 1.97–2.10 Å
Mn ×2 at 0.5033 0.1704 0.2586; neighbours 5 O at 1.87–2.01 Å
Al ×2 at 0.8404 0.1760 0.5812; neighbours 5 O at 1.77–1.94 Å
Al ×2 at 0.6714 0.3330 0.9137; neighbours 5 O at 1.80–1.93 Å
O ×2 at 0.1706 0.1387 0.4215; neighbours 2 Al at 1.83–1.94 Å, 1 Mn at 1.96 Å, 2 Li at 2.10–2.12 Å
O ×2 at 0.5240 0.1702 0.7578; neighbours 2 Al at 1.81–1.94 Å, 1 Mn at 1.99 Å, 2 Li at 2.00–2.06 Å
O ×2 at 0.8005 0.1790 0.0831; neighbours 1 Al at 1.80 Å, 1 Mn at 1.87 Å, 3 Li at 1.98–2.08 Å
O ×2 at 0.6790 0.3173 0.4264; neighbours 1 Al at 1.77 Å, 1 Mn at 1.92 Å, 3 Li at 1.97–2.06 Å
O ×2 at 0.9740 0.3233 0.7469; neighbours 2 Al at 1.78–1.85 Å, 3 Li at 1.96–2.00 Å
O ×2 at 0.3467 0.3538 0.0801; neighbours 2 Al at 1.82–1.93 Å, 1 Mn at 2.01 Å, 2 Li at 2.03 Å
Volume 114.5 Å³ per formula unit, formation energy -3186 kJ/mol

LiMnAlO4
Space group P4_322 (No. 95), 28 atoms in the conventional cell
Cell: a = 5.647 Å, c = 7.914 Å
Li ×4 at 0.5000 0.7306 0.0000; neighbours 6 O at 1.96–2.09 Å
Mn ×4 at 0.7338 0.0000 0.2500; neighbours 6 O at 1.82–1.97 Å
Al ×4 at 0.7552 0.7552 0.6250; neighbours 4 O at 1.76–1.80 Å
O ×8 at 0.5102 0.7674 0.2593; neighbours 1 Al at 1.76 Å, 1 Mn at 1.82 Å, 2 Li at 1.96–2.06 Å
O ×8 at 0.7642 0.9892 0.0112; neighbours 1 Al at 1.80 Å, 2 Mn at 1.90–1.97 Å, 1 Li at 2.09 Å
Volume 63.1 Å³ per formula unit, formation energy -1713 kJ/mol
Same arrangement of atoms: LiCoFeO4, LiCrSnO4, LiCoSiO4, LiCrFeO4

LiAlMo2O8
Space group P-1 (No. 2), 24 atoms in the conventional cell
Cell: a = 6.603 Å, b = 7.045 Å, c = 7.080 Å, α = 90.82 °, β = 110.61 °, γ = 105.63 °
Li ×2 at 0.7359 0.5575 0.2419; neighbours 5 O at 1.95–2.17 Å
Al ×2 at 0.0923 0.9009 0.1742; neighbours 6 O at 1.84–1.94 Å
Mo ×2 at 0.8333 0.5766 0.7938; neighbours 6 O at 1.71–2.53 Å
Mo ×2 at 0.3210 0.9640 0.7181; neighbours 4 O at 1.74–1.78 Å
O ×2 at 0.8160 0.8691 0.2250; neighbours 1 Mo at 1.78 Å, 1 Al at 1.94 Å, 1 Li at 2.13 Å
O ×2 at 0.9193 0.8478 0.8874; neighbours 2 Al at 1.84–1.92 Å, 1 Mo at 1.88 Å
O ×2 at 0.5895 0.4844 0.8391; neighbours 1 Mo at 1.71 Å, 1 Li at 1.95 Å
O ×2 at 0.2498 0.4294 0.4637; neighbours 1 Mo at 1.71 Å, 1 Li at 2.05 Å
O ×2 at 0.7464 0.0457 0.5461; neighbours 1 Mo at 1.76 Å, 1 Al at 1.86 Å
O ×2 at 0.7857 0.2776 0.2364; neighbours 2 Mo at 1.74–2.53 Å, 1 Li at 2.09 Å
O ×2 at 0.0245 0.6262 0.1485; neighbours 1 Al at 1.86 Å, 2 Mo at 1.89–2.35 Å, 1 Li at 2.17 Å
O ×2 at 0.3805 0.9490 0.1504; neighbours 1 Mo at 1.78 Å, 1 Al at 1.91 Å
Volume 147.3 Å³ per formula unit, formation energy -2749 kJ/mol